## Relaxed crystal structures (calculated, ±0.05 eV per atom)

Dy2IrRh
Space group Fm-3m (No. 225), 16 atoms in the conventional cell
Cell: a = 6.774 Å
Dy ×8; neighbours 4 Rh at 2.93 Å, 4 Ir at 2.93 Å, 18 Dy at 3.39–4.79 Å
Ir ×4; neighbours 8 Dy at 2.93 Å, 6 Rh at 3.39 Å
Rh ×4; neighbours 8 Dy at 2.93 Å, 6 Ir at 3.39 Å
Volume 77.7 Å³ per formula unit, formation energy −3.37 eV per formula unit
Same arrangement of atoms: Tm2RuCo, Pm2RuCu

---

Dy2RuIr
Space group Fm-3m (No. 225), 16 atoms in the conventional cell
Cell: a = 6.750 Å
Dy ×8; neighbours 4 Ir at 2.92 Å, 4 Ru at 2.92 Å, 18 Dy at 3.37–4.77 Å
Ir ×4; neighbours 8 Dy at 2.92 Å, 6 Ru at 3.37 Å
Ru ×4; neighbours 8 Dy at 2.92 Å, 6 Ir at 3.37 Å
Volume 76.9 Å³ per formula unit, formation energy −2.34 eV per formula unit

---

DyIrSb
Space group Pnma (No. 62), 12 atoms in the conventional cell
Cell: a = 7.072 Å, b = 4.486 Å, c = 7.797 Å
Dy ×4; neighbours 6 Ir at 2.97–3.42 Å, 6 Sb at 3.11–3.29 Å, 6 Dy at 3.64–4.49 Å
Sb ×4; neighbours 4 Ir at 2.63–2.75 Å, 6 Dy at 3.11–3.29 Å
Ir ×4; neighbours 4 Sb at 2.63–2.75 Å, 6 Dy at 2.97–3.42 Å
Volume 61.8 Å³ per formula unit, formation energy −3.03 eV per formula unit

---

Dy7Ir2Te2
Space group Imm2 (No. 44), 22 atoms in the conventional cell
Cell: a = 3.935 Å, b = 15.580 Å, c = 9.320 Å
Dy ×4; neighbours 3 Ir at 2.83–3.06 Å, 1 Te at 3.14 Å, 10 Dy at 3.43–3.94 Å
Dy ×4; neighbours 3 Ir at 2.88–3.59 Å, 2 Te at 3.16 Å, 11 Dy at 3.43–4.60 Å
Dy ×2; neighbours 3 Te at 3.13–3.14 Å, 12 Dy at 3.66–4.38 Å, 2 Ir at 3.79 Å
Dy ×4; neighbours 2 Ir at 2.82 Å, 3 Te at 3.09–3.17 Å, 10 Dy at 3.45–4.38 Å
Te ×2; neighbours 8 Dy at 3.14–3.17 Å
Te ×2; neighbours 7 Dy at 3.09–3.16 Å
Ir ×4; neighbours 9 Dy at 2.82–3.79 Å
Volume 285.7 Å³ per formula unit, formation energy −10.85 eV per formula unit

---

Dy2IrZn
Space group Fm-3m (No. 225), 16 atoms in the conventional cell
Cell: a = 6.899 Å
Dy ×8; neighbours 4 Ir at 2.99 Å, 4 Zn at 2.99 Å, 6 Dy at 3.45 Å
Zn ×4; neighbours 8 Dy at 2.99 Å
Ir ×4; neighbours 8 Dy at 2.99 Å
Volume 82.1 Å³ per formula unit, formation energy −2.44 eV per formula unit
Same arrangement of atoms: LiDy2Ga, Sm2HgIn, Sr2AgBi, Ba2MgTl

---

K3Dy
Space group I4/mmm (No. 139), 8 atoms in the conventional cell
Cell: a = 6.284 Å, c = 12.901 Å
K ×4; neighbours 8 K at 4.44–4.50 Å, 4 Dy at 4.50 Å
K ×2; neighbours 4 Dy at 4.44 Å, 8 K at 4.50 Å
Dy ×2; neighbours 12 K at 4.44–4.50 Å
Volume 254.7 Å³ per formula unit, formation energy 1.94 eV per formula unit
Same arrangement of atoms: MgIn3, La3Pm, Li3Mg, LiSn3